# Crystal structures (calculated, ±0.03 eV per atom)

MnOF
Space group P2_1/c (No. 14), 24 atoms in the conventional cell
Cell: a = 5.472 Å, b = 4.545 Å, c = 11.405 Å, β = 117.60 °
Mn ×4 at 0.4771 0.5462 0.1247; neighbours 4 F at 1.89–2.09 Å, 2 O at 1.89–1.92 Å
Mn ×4 at 0.9775 0.4652 0.6264; neighbours 4 O at 1.92–2.04 Å, 2 F at 2.11 Å
O ×4 at 0.8389 0.2881 0.4544; neighbours 3 Mn at 1.89–1.99 Å
O ×4 at 0.8195 0.3363 0.2060; neighbours 3 Mn at 1.92–2.04 Å
F ×4 at 0.3648 0.2465 0.9689; neighbours 3 Mn at 1.91–2.11 Å
F ×4 at 0.3282 0.1871 0.7131; neighbours 3 Mn at 1.89–2.12 Å
Volume 31.4 Å³ per formula unit, formation energy -6.89 eV per formula unit

Mn3O4F2
Space group P1 (No. 1), 18 atoms in the conventional cell
Cell: a = 4.566 Å, b = 5.422 Å, c = 7.462 Å, α = 84.74 °, β = 88.05 °, γ = 87.42 °
Mn ×1 at 0.4809 0.5010 0.9934; neighbours 5 O at 1.80–2.09 Å, 1 F at 1.99 Å
Mn ×1 at 0.5068 0.8297 0.6618; neighbours 4 O at 1.90–1.93 Å, 2 F at 2.02–2.05 Å
Mn ×1 at 0.5028 0.1786 0.3506; neighbours 4 O at 1.85–2.03 Å, 2 F at 2.01–2.13 Å
Mn ×1 at 0.0103 0.3408 0.6716; neighbours 4 O at 1.90–1.98 Å, 2 F at 2.04 Å
Mn ×1 at 0.9738 0.6551 0.3220; neighbours 4 O at 1.77–1.92 Å, 2 F at 1.94–1.98 Å
Mn ×1 at 0.0167 0.9880 0.9996; neighbours 3 O at 1.89–1.95 Å, 3 F at 1.97–2.01 Å
O ×1 at 0.8192 0.3883 0.4359; neighbours 3 Mn at 1.77–2.03 Å
O ×1 at 0.8008 0.7030 0.1027; neighbours 3 Mn at 1.83–2.09 Å
O ×1 at 0.6939 0.5329 0.7711; neighbours 3 Mn at 1.89–1.92 Å
O ×1 at 0.7050 0.8782 0.4336; neighbours 3 Mn at 1.90 Å
O ×1 at 0.3087 0.1345 0.5723; neighbours 3 Mn at 1.85–1.92 Å
O ×1 at 0.2983 0.4638 0.2273; neighbours 3 Mn at 1.91–1.94 Å
O ×1 at 0.3032 0.7809 0.8927; neighbours 3 Mn at 1.80–1.93 Å
O ×1 at 0.2007 0.2866 0.9041; neighbours 3 Mn at 1.93–1.96 Å
F ×1 at 0.7955 0.0350 0.7755; neighbours 3 Mn at 1.97–2.04 Å
F ×1 at 0.6948 0.2014 0.1042; neighbours 3 Mn at 1.99–2.01 Å
F ×1 at 0.1939 0.6489 0.5403; neighbours 3 Mn at 1.94–2.05 Å
F ×1 at 0.1947 0.9531 0.2413; neighbours 3 Mn at 1.98–2.13 Å
Volume 91.8 Å³ per formula unit, formation energy -19.07 eV per formula unit

# Crystal structures (±3 kJ/mol per atom)

Mn6O7F5
Space group Cm (No. 8), 36 atoms in the conventional cell
Cell: a = 9.121 Å, b = 6.153 Å, c = 7.766 Å, β = 117.26 °
Mn ×2 at 0.1679 0.5000 0.1624
Mn ×2 at 0.3378 0.0000 0.3472
Mn ×2 at 0.6564 0.0000 0.6712
Mn ×2 at 0.3376 0.0000 0.8198
Mn ×2 at 0.4963 0.5000 0.5073
Mn ×2 at 0.0057 0.0000 0.9968
O ×4 at 0.8328 0.1974 0.3334
O ×4 at 0.1625 0.1959 0.6725
O ×2 at 0.4305 0.0000 0.6042
O ×4 at 0.5046 0.8021 0.9913
F ×2 at 0.3795 0.5000 0.6986
F ×2 at 0.0449 0.5000 0.3563
F ×2 at 0.7370 0.5000 0.0607
F ×2 at 0.1205 0.0000 0.3067
F ×2 at 0.7864 0.0000 0.9746
Volume 193.7 Å³ per formula unit, formation energy -3915 kJ/mol

---

Mn5O3F5
Space group P1 (No. 1), 26 atoms in the conventional cell
Cell: a = 6.241 Å, b = 6.285 Å, c = 10.873 Å, α = 90.58 °, β = 105.86 °, γ = 119.59 °
Mn ×1 at 0.6443 0.5558 0.1918
Mn ×1 at 0.6105 0.0499 0.6826
Mn ×1 at 0.0177 0.4766 0.4891
Mn ×1 at 0.1056 0.0853 0.6940
Mn ×1 at 0.6160 0.5808 0.6871
Mn ×1 at 0.0253 0.9718 0.9888
Mn ×1 at 0.6202 0.8194 0.4418
Mn ×1 at 0.6142 0.3304 0.9430
Mn ×1 at 0.1214 0.5575 0.1869
Mn ×1 at 0.6342 0.0716 0.1885
O ×1 at 0.4227 0.2048 0.0555
O ×1 at 0.4039 0.7053 0.5677
O ×1 at 0.8734 0.4233 0.2956
O ×1 at 0.8817 0.9475 0.7919
O ×1 at 0.8576 0.6358 0.0514
O ×1 at 0.8840 0.1616 0.5774
F ×1 at 0.8786 0.1775 0.0551
F ×1 at 0.8744 0.6844 0.5682
F ×1 at 0.3867 0.9161 0.3022
F ×1 at 0.3835 0.4375 0.8101
F ×1 at 0.3978 0.4807 0.3066
F ×1 at 0.3673 0.0152 0.8119
F ×1 at 0.4052 0.6973 0.0915
F ×1 at 0.3571 0.1904 0.5988
F ×1 at 0.8289 0.9117 0.3076
F ×1 at 0.7930 0.4038 0.8123
Volume 175.7 Å³ per formula unit, formation energy -3110 kJ/mol